## Crystal structures (calculated, ±3 kJ/mol per atom)

MgMn6O10F2
Space group Pm (No. 6), 19 atoms in the conventional cell
Cell: a = 4.997 Å, b = 2.870 Å, c = 13.673 Å, β = 92.12 °
Mg ×1 at 0.1050 0.0000 0.1801
Mn ×1 at 0.0855 0.5000 0.9827
Mn ×1 at 0.8984 0.5000 0.3682
Mn ×1 at 0.9208 0.5000 0.6591
Mn ×1 at 0.6138 0.0000 0.1271
Mn ×1 at 0.3929 0.0000 0.5124
Mn ×1 at 0.5354 0.0000 0.8312
O ×1 at 0.8219 0.0000 0.2771
O ×1 at 0.7541 0.0000 0.5963
O ×1 at 0.8850 0.0000 0.9316
O ×1 at 0.8865 0.5000 0.1034
O ×1 at 0.6700 0.5000 0.7560
O ×1 at 0.5505 0.5000 0.4470
O ×1 at 0.2423 0.5000 0.5845
O ×1 at 0.3481 0.5000 0.8879
O ×1 at 0.2793 0.0000 0.0478
O ×1 at 0.0892 0.0000 0.4297
F ×1 at 0.3455 0.5000 0.2199
F ×1 at 0.1035 0.0000 0.7293
Volume 196.0 Å³ per formula unit, formation energy -3850 kJ/mol

MgMn6O8F4
Space group P1 (No. 1), 19 atoms in the conventional cell
Cell: a = 5.653 Å, b = 5.786 Å, c = 7.520 Å, α = 106.17 °, β = 98.66 °, γ = 113.80 °
Mg ×1 at 0.0146 0.5096 0.9975
Mn ×1 at 0.6399 0.5277 0.1891
Mn ×1 at 0.3260 0.0248 0.3443
Mn ×1 at 0.6523 0.9797 0.6468
Mn ×1 at 0.3563 0.4311 0.7843
Mn ×1 at 0.9964 0.4982 0.4967
Mn ×1 at 0.0009 0.9982 0.0050
O ×1 at 0.0220 0.6592 0.2981
O ×1 at 0.3704 0.6510 0.6353
O ×1 at 0.2524 0.8966 0.0700
O ×1 at 0.4185 0.1263 0.6141
O ×1 at 0.9717 0.3337 0.6960
O ×1 at 0.6230 0.3550 0.3677
O ×1 at 0.2742 0.3465 0.0125
O ×1 at 0.7192 0.6361 0.9712
F ×1 at 0.9059 0.8454 0.6973
F ×1 at 0.5863 0.8373 0.3514
F ×1 at 0.0493 0.1776 0.3027
F ×1 at 0.7492 0.1435 0.9616
Volume 206.3 Å³ per formula unit, formation energy -4276 kJ/mol

MgMn6O8F4
Space group P1 (No. 1), 19 atoms in the conventional cell
Cell: a = 5.611 Å, b = 5.802 Å, c = 7.078 Å, α = 70.81 °, β = 74.74 °, γ = 81.46 °
Mg ×1 at 0.3240 0.8204 0.1770
Mn ×1 at 0.3316 0.3260 0.1706
Mn ×1 at 0.7553 0.5862 0.2967
Mn ×1 at 0.3790 0.2853 0.6741
Mn ×1 at 0.6763 0.6818 0.8282
Mn ×1 at 0.9721 0.9895 0.5160
Mn ×1 at 0.9172 0.0678 0.0216
O ×1 at 0.9911 0.6799 0.7074
O ×1 at 0.4344 0.4695 0.3461
O ×1 at 0.6930 0.8207 0.0407
O ×1 at 0.9561 0.8326 0.2738
O ×1 at 0.2355 0.1715 0.0003
O ×1 at 0.6407 0.9955 0.6531
O ×1 at 0.9912 0.3120 0.3268
O ×1 at 0.6648 0.3534 0.0078
F ×1 at 0.3352 0.9595 0.3881
F ×1 at 0.0415 0.1503 0.7216
F ×1 at 0.6119 0.5563 0.6231
F ×1 at 0.3111 0.6916 0.9585
Volume 209.4 Å³ per formula unit, formation energy -4183 kJ/mol

MgMn6O10F2
Space group P1 (No. 1), 19 atoms in the conventional cell
Cell: a = 2.877 Å, b = 6.463 Å, c = 10.993 Å, α = 105.78 °, β = 90.68 °, γ = 90.63 °
Mg ×1 at 0.4789 0.3359 0.1699
Mn ×1 at 0.9959 0.9796 0.9552
Mn ×1 at 0.5094 0.8466 0.6596
Mn ×1 at 0.4726 0.5012 0.9684
Mn ×1 at 0.9881 0.6848 0.3637
Mn ×1 at 0.9923 0.3196 0.6681
Mn ×1 at 0.4875 0.1648 0.3727
O ×1 at 0.5276 0.9540 0.8423
O ×1 at 0.9724 0.6853 0.9671
O ×1 at 0.9725 0.3294 0.0277
O ×1 at 0.9863 0.9775 0.3724
O ×1 at 0.4955 0.7062 0.4794
O ×1 at 0.4970 0.3638 0.7821
O ×1 at 0.4893 0.3024 0.5556
O ×1 at 0.4830 0.6428 0.2485
O ×1 at 0.9830 0.3328 0.3118
O ×1 at 0.9896 0.0275 0.6456
F ×1 at 0.0256 0.6379 0.6810
F ×1 at 0.4451 0.0308 0.0979
Volume 196.7 Å³ per formula unit, formation energy -3838 kJ/mol

MgMn6O7F5
Space group P1 (No. 1), 19 atoms in the conventional cell
Cell: a = 5.704 Å, b = 5.705 Å, c = 7.479 Å, α = 68.87 °, β = 71.96 °, γ = 68.08 °
Mg ×1 at 0.0241 0.4949 0.5009
Mn ×1 at 0.3049 0.2947 0.1539
Mn ×1 at 0.6291 0.6652 0.3154
Mn ×1 at 0.4117 0.3798 0.7324
Mn ×1 at 0.6791 0.7177 0.8319
Mn ×1 at 0.0039 0.0064 0.5019
Mn ×1 at 0.9943 0.9970 0.9880
O ×1 at 0.3408 0.9648 0.3316
O ×1 at 0.0887 0.6515 0.6649
O ×1 at 0.7305 0.7815 0.0409
O ×1 at 0.2486 0.1969 0.9681
O ×1 at 0.6284 0.5966 0.6023
O ×1 at 0.6670 0.0619 0.6749
O ×1 at 0.9305 0.3581 0.3323
F ×1 at 0.1165 0.1474 0.6800
F ×1 at 0.3778 0.4333 0.3373
F ×1 at 0.9216 0.8526 0.3046
F ×1 at 0.2862 0.6515 0.9730
F ×1 at 0.6995 0.3435 0.9762
Volume 206.2 Å³ per formula unit, formation energy -4356 kJ/mol

MgMn6O10F2
Space group P1 (No. 1), 19 atoms in the conventional cell
Cell: a = 5.662 Å, b = 5.736 Å, c = 7.455 Å, α = 103.64 °, β = 100.86 °, γ = 114.94 °
Mg ×1 at 0.6616 0.5148 0.6493
Mn ×1 at 0.6526 0.4402 0.1242
Mn ×1 at 0.3481 0.9967 0.3210
Mn ×1 at 0.6461 0.0242 0.6751
Mn ×1 at 0.3116 0.5857 0.8771
Mn ×1 at 0.0040 0.3541 0.4472
Mn ×1 at 0.9995 0.0185 0.0130
O ×1 at 0.3899 0.6599 0.6490
O ×1 at 0.6112 0.9090 0.4101
O ×1 at 0.2559 0.8844 0.0507
O ×1 at 0.0708 0.0984 0.2675
O ×1 at 0.7398 0.1363 0.9544
O ×1 at 0.3935 0.1232 0.5948
O ×1 at 0.9348 0.3807 0.7117
O ×1 at 0.6220 0.3450 0.3528
O ×1 at 0.2877 0.3567 0.0320
O ×1 at 0.6915 0.6510 0.9545
F ×1 at 0.0467 0.6314 0.2823
F ×1 at 0.9280 0.8991 0.7260
Volume 201.6 Å³ per formula unit, formation energy -3873 kJ/mol